Relaxed crystal structures (calculated, ±1.2 kcal/mol per atom)

NbZnAl
Space group Amm2 (No. 38), 24 atoms in the conventional cell
Cell: a = 8.320 Å, b = 5.063 Å, c = 8.659 Å
Nb ×4 at 0.3155 0.5000 0.8350; neighbours 7 Al at 2.93–2.99 Å, 5 Zn at 2.96–2.98 Å, 4 Nb at 3.03–3.11 Å
Nb ×4 at 0.1908 0.5000 0.1636; neighbours 5 Al at 2.92–2.94 Å, 7 Zn at 2.96–2.99 Å, 4 Nb at 3.03–3.17 Å
Al ×4 at 0.2427 0.5000 0.4974; neighbours 4 Zn at 2.52–2.57 Å, 2 Al at 2.63 Å, 6 Nb at 2.92–2.99 Å
Al ×4 at 0.5000 0.7433 0.0895; neighbours 2 Zn at 2.44–2.57 Å, 4 Al at 2.46–2.63 Å, 6 Nb at 2.92–2.96 Å
Zn ×2 at 0.5000 0.5000 0.3333; neighbours 6 Al at 2.44–2.57 Å, 6 Nb at 2.96 Å
Zn ×4 at 0.0000 0.2599 0.9120; neighbours 4 Zn at 2.41–2.63 Å, 2 Al at 2.52 Å, 6 Nb at 2.96–2.98 Å
Zn ×2 at 0.0000 0.5000 0.6717; neighbours 4 Zn at 2.41–2.61 Å, 2 Al at 2.52 Å, 6 Nb at 2.98 Å
Volume 45.6 Å³ per formula unit, formation energy -23 kcal/mol

Pr3NF6
Space group Cm (No. 8), 20 atoms in the conventional cell
Cell: a = 13.330 Å, b = 3.943 Å, c = 5.850 Å, β = 115.60 °
Pr ×2 at 0.5357 0.5000 0.9597; neighbours 8 F at 2.41–2.87 Å, 2 N at 2.44 Å
Pr ×2 at 0.8582 0.5000 0.3362; neighbours 1 N at 2.26 Å, 9 F at 2.52–2.67 Å
Pr ×2 at 0.6742 0.0000 0.6438; neighbours 1 N at 2.25 Å, 9 F at 2.35–3.05 Å
N ×2 at 0.5171 0.0000 0.6986; neighbours 4 Pr at 2.25–2.44 Å
F ×2 at 0.8539 0.0000 0.6082; neighbours 4 Pr at 2.41–2.55 Å
F ×2 at 0.7105 0.5000 0.8843; neighbours 4 Pr at 2.35–2.55 Å
F ×2 at 0.8828 0.0000 0.0969; neighbours 4 Pr at 2.49–2.90 Å
F ×2 at 0.5204 0.0000 0.2197; neighbours 4 Pr at 2.44–2.55 Å
F ×2 at 0.7089 0.0000 0.1617; neighbours 6 Pr at 2.67–3.05 Å
F ×2 at 0.6829 0.5000 0.4168; neighbours 4 Pr at 2.41–2.58 Å
Volume 138.6 Å³ per formula unit, formation energy -872 kcal/mol

Nd2ZrSe5
Space group Pnma (No. 62), 32 atoms in the conventional cell
Cell: a = 11.906 Å, b = 8.296 Å, c = 7.604 Å
Nd ×8 at 0.3243 0.4980 0.4586; neighbours 9 Se at 2.97–3.80 Å
Zr ×4 at 0.4911 0.7500 0.9227; neighbours 7 Se at 2.65–2.82 Å
Se ×4 at 0.3133 0.7500 0.1561; neighbours 1 Zr at 2.76 Å, 4 Nd at 3.03–3.11 Å
Se ×4 at 0.2102 0.7500 0.6754; neighbours 1 Zr at 2.71 Å, 4 Nd at 2.99–3.01 Å
Se ×4 at 0.4957 0.7500 0.5517; neighbours 1 Zr at 2.82 Å, 4 Nd at 2.97–3.01 Å
Se ×8 at 0.4165 0.4613 0.8285; neighbours 2 Zr at 2.65–2.80 Å, 3 Nd at 3.03–3.80 Å
Volume 187.8 Å³ per formula unit, formation energy -367 kcal/mol

H11P3N4O9
Space group P-1 (No. 2), 54 atoms in the conventional cell
Cell: a = 7.891 Å, b = 8.104 Å, c = 8.459 Å, α = 78.38 °, β = 74.41 °, γ = 86.36 °
P ×2 at 0.1601 0.7121 0.5357; neighbours 4 O at 1.48–1.62 Å
P ×2 at 0.6951 0.9948 0.6969; neighbours 4 O at 1.48–1.61 Å
P ×2 at 0.9621 0.8112 0.8480; neighbours 4 O at 1.48–1.60 Å
H ×2 at 0.9223 0.7449 0.3411; neighbours 1 N at 1.06 Å
H ×2 at 0.1669 0.2534 0.8255; neighbours 1 N at 1.06 Å
H ×2 at 0.1883 0.0820 0.7384; neighbours 1 N at 1.04 Å
H ×2 at 0.4468 0.2324 0.6531; neighbours 1 N at 1.04 Å
H ×2 at 0.3395 0.4130 0.5839; neighbours 1 N at 1.05 Å
H ×2 at 0.6370 0.7566 0.5165; neighbours 1 N at 1.05 Å
H ×2 at 0.4312 0.7822 0.0543; neighbours 1 N at 1.03 Å
H ×2 at 0.2950 0.7661 0.9369; neighbours 1 N at 1.04 Å
H ×2 at 0.4947 0.6726 0.8991; neighbours 1 N at 1.03 Å
H ×2 at 0.7577 0.4123 0.7890; neighbours 1 N at 1.02 Å
H ×2 at 0.7420 0.5131 0.9432; neighbours 1 N at 1.02 Å
N ×2 at 0.1844 0.2130 0.7109; neighbours 3 H at 1.04–1.06 Å, 1 N at 1.43 Å
N ×2 at 0.6541 0.7194 0.4012; neighbours 3 H at 1.04 Å, 1 N at 1.43 Å
N ×2 at 0.3900 0.7030 0.9909; neighbours 3 H at 1.03 Å, 1 N at 1.44 Å
N ×2 at 0.6722 0.4486 0.8903; neighbours 2 H at 1.02 Å, 1 N at 1.44 Å
O ×2 at 0.2093 0.9101 0.4888; neighbours 2 P at 1.61 Å
O ×2 at 0.9999 0.7106 0.6980; neighbours 2 P at 1.60 Å
O ×2 at 0.8529 0.9733 0.7851; neighbours 2 P at 1.60 Å
O ×2 at 0.6890 0.3869 0.4201; neighbours 1 P at 1.48 Å
O ×2 at 0.0886 0.6695 0.4038; neighbours 1 P at 1.48 Å
O ×2 at 0.6386 0.8292 0.6823; neighbours 1 P at 1.48 Å
O ×2 at 0.5621 0.1108 0.7796; neighbours 1 P at 1.49 Å
O ×2 at 0.8723 0.1215 0.1391; neighbours 1 P at 1.49 Å
O ×2 at 0.8478 0.7024 0.9956; neighbours 1 P at 1.48 Å
Volume 255.2 Å³ per formula unit, formation energy -755 kcal/mol